## Relaxed crystal structures (computed, ±5 kJ/mol per atom)

### Nd5Ge3O13
Space group P6_3/m (No. 176), 42 atoms in the conventional cell
Cell: a = 9.723 Å, c = 7.155 Å
Nd ×4; neighbours 9 O at 2.42–2.85 Å
Nd ×6; neighbours 7 O at 2.28–2.73 Å
Ge ×6; neighbours 4 O at 1.74–1.75 Å
O ×6; neighbours 1 Ge at 1.74 Å, 3 Nd at 2.42–2.73 Å
O ×12; neighbours 1 Ge at 1.75 Å, 3 Nd at 2.40–2.85 Å
O ×2; neighbours 3 Nd at 2.28 Å
O ×6; neighbours 1 Ge at 1.75 Å, 3 Nd at 2.46–2.51 Å
Volume 292.9 Å³ per formula unit, formation energy -6164 kJ/mol

### SmPt3Si
Space group P4mm (No. 99), 5 atoms in the conventional cell
Cell: a = 4.021 Å, c = 5.440 Å
Sm ×1; neighbours 12 Pt at 2.96–3.39 Å, 4 Si at 3.19 Å, 4 Sm at 4.02 Å
Si ×1; neighbours 5 Pt at 2.26–2.38 Å, 4 Sm at 3.19 Å
Pt ×2; neighbours 2 Si at 2.38 Å, 6 Pt at 2.77–2.84 Å, 4 Sm at 3.38 Å
Pt ×1; neighbours 1 Si at 2.26 Å, 4 Pt at 2.77 Å, 4 Sm at 2.96 Å
Volume 88.0 Å³ per formula unit, formation energy -513 kJ/mol